Relaxed crystal structures (calculated, from a machine-learned potential, ±0.7 kcal/mol per atom)

### Li2SnV3O8
Space group P1 (No. 1), 14 atoms in the conventional cell
Cell: a = 5.879 Å, b = 5.888 Å, c = 5.921 Å, α = 60.25 °, β = 60.32 °, γ = 89.99 °
Li ×1; neighbours 4 O at 1.92–1.99 Å
Li ×1; neighbours 6 O at 2.01–2.21 Å
V ×1; neighbours 6 O at 1.76–2.10 Å, 2 V at 2.73–2.78 Å
V ×1; neighbours 6 O at 1.89–2.10 Å, 2 V at 2.73–2.81 Å
V ×1; neighbours 6 O at 1.90–2.12 Å, 2 V at 2.78–2.81 Å
Sn ×1; neighbours 4 O at 1.94–1.97 Å
O ×1; neighbours 3 V at 1.91–2.02 Å, 1 Li at 1.94 Å
O ×1; neighbours 1 Sn at 1.97 Å, 3 V at 2.10–2.12 Å
O ×1; neighbours 2 V at 1.76–2.00 Å, 2 Li at 1.99–2.21 Å
O ×1; neighbours 2 V at 1.86–1.93 Å, 2 Li at 1.94–2.13 Å
O ×1; neighbours 2 V at 1.89 Å, 2 Li at 1.92–2.04 Å
O ×1; neighbours 1 Sn at 1.94 Å, 2 V at 2.04 Å, 1 Li at 2.05 Å
O ×1; neighbours 1 Sn at 1.95 Å, 1 Li at 2.02 Å, 2 V at 2.05–2.09 Å
O ×1; neighbours 1 Sn at 1.96 Å, 1 Li at 2.01 Å, 2 V at 2.02–2.10 Å
Volume 146.2 Å³ per formula unit, formation energy -759 kcal/mol

### Li3SnV4O12
Space group P1 (No. 1), 20 atoms in the conventional cell
Cell: a = 5.048 Å, b = 5.390 Å, c = 7.254 Å, α = 84.80 °, β = 89.44 °, γ = 89.54 °
Li ×1; neighbours 6 O at 1.97–2.34 Å
Li ×1; neighbours 6 O at 2.03–2.22 Å
Li ×1; neighbours 6 O at 2.03–2.26 Å
V ×1; neighbours 6 O at 1.68–2.32 Å
V ×1; neighbours 6 O at 1.69–2.12 Å
V ×1; neighbours 6 O at 1.68–2.13 Å
V ×1; neighbours 6 O at 1.65–2.18 Å
Sn ×1; neighbours 6 O at 1.99–2.12 Å
O ×1; neighbours 2 V at 1.88–2.13 Å, 1 Li at 2.03 Å, 1 Sn at 2.12 Å
O ×1; neighbours 2 V at 1.82–1.92 Å, 2 Li at 1.97–2.10 Å
O ×1; neighbours 2 V at 1.68–2.18 Å, 2 Li at 2.04–2.18 Å
O ×1; neighbours 2 V at 1.97–2.01 Å, 1 Sn at 2.02 Å, 1 Li at 2.20 Å
O ×1; neighbours 2 V at 1.71–2.04 Å, 2 Li at 2.14–2.34 Å
O ×1; neighbours 2 V at 1.69–2.00 Å, 2 Li at 2.04–2.19 Å
O ×1; neighbours 2 V at 1.93–2.12 Å, 1 Sn at 2.01 Å, 1 Li at 2.21 Å
O ×1; neighbours 2 V at 1.93–2.18 Å, 1 Sn at 1.99 Å, 1 Li at 2.10 Å
O ×1; neighbours 2 V at 1.94–2.01 Å, 1 Li at 2.03 Å, 1 Sn at 2.10 Å
O ×1; neighbours 2 V at 1.65–2.32 Å, 2 Li at 2.01–2.22 Å
O ×1; neighbours 2 V at 1.93–2.09 Å, 1 Li at 2.06 Å, 1 Sn at 2.09 Å
O ×1; neighbours 2 V at 1.68–2.09 Å, 2 Li at 2.01–2.26 Å
Volume 196.5 Å³ per formula unit, formation energy -1093 kcal/mol

### LiZn4SnO8
Space group P6_3mc (No. 186), 28 atoms in the conventional cell
Cell: a = 5.955 Å, c = 9.789 Å
Li ×2; neighbours 4 O at 1.82–1.93 Å
Zn ×6; neighbours 6 O at 1.99–2.10 Å
Zn ×2; neighbours 4 O at 1.95–1.99 Å
Sn ×2; neighbours 6 O at 2.03–2.11 Å
O ×2; neighbours 4 Zn at 1.99 Å
O ×6; neighbours 1 Li at 1.93 Å, 1 Sn at 2.03 Å, 2 Zn at 2.06 Å
O ×6; neighbours 3 Zn at 1.95–2.10 Å, 1 Sn at 2.11 Å
O ×2; neighbours 1 Li at 1.82 Å, 3 Zn at 1.99 Å
Volume 150.3 Å³ per formula unit, formation energy -451 kcal/mol

### LiZn4Sn4O8
Space group P1 (No. 1), 17 atoms in the conventional cell
Cell: a = 3.225 Å, b = 8.914 Å, c = 8.992 Å, α = 88.98 °, β = 80.37 °, γ = 83.75 °
Li ×1; neighbours 3 O at 1.83–1.94 Å
Zn ×1; neighbours 4 O at 1.92–2.06 Å
Zn ×1; neighbours 4 O at 1.96–2.03 Å
Zn ×1; neighbours 4 O at 1.96–2.03 Å
Zn ×1; neighbours 4 O at 1.93–1.99 Å
Sn ×1; neighbours 3 O at 2.08–2.13 Å
Sn ×1; neighbours 2 O at 2.11–2.13 Å
Sn ×1; neighbours 3 O at 2.20–2.43 Å
Sn ×1; neighbours 3 O at 2.07–2.13 Å
O ×1; neighbours 1 Zn at 1.96 Å, 2 Sn at 2.07 Å
O ×1; neighbours 2 Zn at 1.97 Å, 2 Sn at 2.11–2.43 Å
O ×1; neighbours 2 Zn at 1.96–2.03 Å, 2 Sn at 2.13–2.20 Å
O ×1; neighbours 1 Zn at 1.93 Å, 2 Sn at 2.08 Å
O ×1; neighbours 3 Zn at 1.99–2.03 Å, 1 Sn at 2.13 Å
O ×1; neighbours 2 Li at 1.83–1.86 Å, 2 Zn at 1.92 Å
O ×1; neighbours 3 Zn at 1.96–2.06 Å, 1 Sn at 2.13 Å
O ×1; neighbours 1 Li at 1.94 Å, 2 Zn at 1.96 Å, 1 Sn at 2.21 Å
Volume 253.3 Å³ per formula unit, formation energy -585 kcal/mol

### LiZn4Sn4O8
Space group C2 (No. 5), 34 atoms in the conventional cell
Cell: a = 17.287 Å, b = 3.325 Å, c = 11.339 Å, β = 130.90 °
Li ×2; neighbours 4 O at 2.04–2.08 Å
Zn ×4; neighbours 4 O at 1.94–2.04 Å
Zn ×4; neighbours 4 O at 1.91–2.07 Å
Sn ×4; neighbours 2 O at 2.13–2.15 Å
Sn ×4; neighbours 4 O at 2.14–2.28 Å
O ×4; neighbours 1 Li at 2.04 Å, 1 Zn at 2.04 Å, 2 Sn at 2.13–2.15 Å
O ×4; neighbours 2 Zn at 2.00 Å, 2 Sn at 2.14–2.28 Å
O ×4; neighbours 3 Zn at 1.91–1.95 Å, 1 Li at 2.08 Å
O ×4; neighbours 2 Zn at 1.97–2.07 Å, 2 Sn at 2.17 Å
Volume 246.3 Å³ per formula unit, formation energy -572 kcal/mol

### LiSrO3
Space group Pm-3m (No. 221), 5 atoms in the conventional cell
Cell: a = 3.845 Å
Sr ×1; neighbours 12 O at 2.72 Å
Li ×1; neighbours 6 O at 1.92 Å
O ×3; neighbours 2 Li at 1.92 Å, 4 Sr at 2.72 Å
Volume 56.9 Å³ per formula unit, formation energy -157 kcal/mol
Same arrangement of atoms: LaReN3, RbSeBr3, RbSmO3, AgSiO3

### LiSr2O12
Space group P1 (No. 1), 15 atoms in the conventional cell
Cell: a = 5.253 Å, b = 5.301 Å, c = 8.458 Å, α = 97.43 °, β = 104.46 °, γ = 105.94 °
Sr ×1; neighbours 11 O at 2.49–3.27 Å
Sr ×1; neighbours 11 O at 2.49–3.26 Å
Li ×1; neighbours 6 O at 1.98–2.37 Å
O ×1; neighbours 1 O at 1.33 Å, 3 Sr at 2.49–3.27 Å
O ×1; neighbours 1 O at 1.34 Å, 1 Li at 1.98 Å, 1 Sr at 2.50 Å
O ×1; neighbours 1 O at 1.33 Å, 3 Sr at 2.49–3.26 Å
O ×1; neighbours 1 O at 1.34 Å, 1 Li at 1.98 Å, 1 Sr at 2.50 Å
O ×1; neighbours 1 O at 1.33 Å, 1 Li at 2.37 Å, 2 Sr at 2.63–2.68 Å
O ×1; neighbours 1 O at 1.34 Å, 2 Sr at 2.52–2.77 Å
O ×1; neighbours 1 O at 1.33 Å, 1 Li at 2.31 Å, 2 Sr at 2.62–2.69 Å
O ×1; neighbours 1 O at 1.34 Å, 2 Sr at 2.52–2.77 Å
O ×1; neighbours 1 O at 1.34 Å, 1 Li at 2.15 Å, 2 Sr at 2.55 Å
O ×1; neighbours 1 O at 1.20 Å, 1 Sr at 2.95 Å
O ×1; neighbours 1 O at 1.34 Å, 1 Li at 2.15 Å, 2 Sr at 2.55 Å
O ×1; neighbours 1 O at 1.20 Å, 1 Sr at 2.96 Å
Volume 214.3 Å³ per formula unit, formation energy -334 kcal/mol

### LiSr2O12
Space group P1 (No. 1), 15 atoms in the conventional cell
Cell: a = 4.842 Å, b = 4.930 Å, c = 10.077 Å, α = 103.32 °, β = 90.05 °, γ = 90.01 °
Sr ×1; neighbours 10 O at 2.51–3.01 Å
Sr ×1; neighbours 10 O at 2.47–3.13 Å
Li ×1; neighbours 5 O at 1.94–2.42 Å
O ×1; neighbours 1 O at 1.52 Å, 1 Li at 1.95 Å, 3 Sr at 2.47–2.60 Å
O ×1; neighbours 1 O at 1.34 Å, 2 Sr at 2.57–2.61 Å
O ×1; neighbours 1 O at 1.34 Å, 3 Sr at 2.51–2.70 Å
O ×1; neighbours 1 O at 1.21 Å, 1 Sr at 3.01 Å
O ×1; neighbours 1 O at 1.52 Å, 1 Li at 1.94 Å, 2 Sr at 2.51 Å
O ×1; neighbours 1 O at 1.34 Å, 2 Li at 2.42 Å, 2 Sr at 2.52 Å
O ×1; neighbours 1 O at 1.34 Å, 2 Sr at 2.53 Å
O ×1; neighbours 1 O at 1.21 Å
O ×1; neighbours 1 O at 1.20 Å
O ×1; neighbours 1 O at 1.34 Å, 1 Li at 2.04 Å, 2 Sr at 2.53 Å
O ×1; neighbours 1 O at 1.20 Å, 1 Sr at 3.13 Å
O ×1; neighbours 1 O at 1.34 Å, 2 Sr at 2.57 Å
Volume 234.1 Å³ per formula unit, formation energy -349 kcal/mol